Relaxed crystal structure (computed, from a machine-learned potential, ±3 kJ/mol per atom)

PbI2
Space group R-3m (No. 166), 36 atoms in the conventional cell
Cell: a = 4.519 Å, c = 83.400 Å
Pb ×6 at 0.3333 0.6667 0.5834
Pb ×3 at 0.3333 0.6667 0.6667
Pb ×3 at 0.0000 0.0000 0.5000
I ×6 at 0.0000 0.0000 0.6442
I ×6 at 0.3333 0.6667 0.4775
I ×6 at 0.3333 0.6667 0.3941
I ×6 at 0.0000 0.0000 0.4391
Volume 122.9 Å³ per formula unit, formation energy −175 kJ/mol
Same arrangement of atoms: CdI2

* * *

Relaxed crystal structure (±0.04 eV/atom)

PbThI6
Space group Amm2 (No. 38), 16 atoms in the conventional cell
Cell: a = 9.900 Å, b = 4.360 Å, c = 13.810 Å
Th ×2 at 0.5000 0.5000 0.2628; neighbours 8 I at 3.13–3.23 Å
Pb ×2 at 0.0000 0.0000 0.2353; neighbours 8 I at 3.12–3.42 Å
I ×4 at 0.7983 0.5000 0.3563; neighbours 1 Th at 3.22 Å, 2 Pb at 3.40 Å
I ×4 at 0.6774 0.0000 0.1460; neighbours 2 Th at 3.23 Å, 1 Pb at 3.42 Å
I ×2 at 0.0000 0.5000 0.0740; neighbours 2 Pb at 3.12 Å
I ×2 at 0.5000 0.0000 0.4256; neighbours 2 Th at 3.13 Å
Volume 298.0 Å³ per formula unit, formation energy -1.068 eV/atom